## CsMg14YO16 polymorphs (computed, ±7 meV/atom)

a) Pm, 392.3 Å³ per formula unit, energy above the lowest 0 meV/atom
   Cs: 6 O at 3.08–3.70 Å
   Y: 7 O at 2.35–2.42 Å
   Mg: 4 to 6 O at 1.92–2.52 Å
   O: 2 to 6 Mg at 1.92–2.52 Å, 0 to 2 Cs at 3.08–3.70 Å, 0 to 2 Y at 2.35–2.42 Å

b) Pm, 414.1 Å³ per formula unit, energy above the lowest 38 meV/atom
   Cs: 5 O at 2.80–3.41 Å
   Y: 6 O at 2.10–2.37 Å
   Mg: 5 to 6 O at 1.95–2.57 Å
   O: 3 to 6 Mg at 1.95–2.57 Å, 0 to 2 Y at 2.10–2.37 Å, 0 to 2 Cs at 2.80–3.41 Å